## Lowest-energy products of mixtures of solids, 0 K (calculated, machine-learned potential)

2 In2S3 + Tc = 4 InS + TcS2   -0.10 ± 0.4 eV
TlBr3 + Tb = Tl + TbBr3   -6.01 ± 0.1 eV
2 PdTe + 4 NiTe = Ni3Te4 + NiPd2Te2   -0.14 ± 0.4 eV

---

## Polymorphs of In2S3O12 (±11 kJ/mol)

A) R-3, 234.6 Å³ per formula unit, relative energy 5.8 kJ/mol; a = 8.381 Å, c = 23.133 Å
   In: 6 O at 2.11–2.12 Å
   S: 4 O at 1.46 Å
   O: 1 S at 1.46 Å, 1 In at 2.11–2.12 Å

B) P2_1/c, 221.1 Å³ per formula unit, relative energy 0.0 kJ/mol; a = 8.450 Å, b = 8.820 Å, c = 14.412 Å, β = 124.6 °
   In: 6 O at 2.09–2.17 Å
   S: 4 O at 1.46 Å
   O: 1 S at 1.46 Å, 1 In at 2.09–2.17 Å

C) R-3c, 243.3 Å³ per formula unit, relative energy 34.5 kJ/mol; a = 8.811 Å, c = 21.714 Å
   In: 6 O at 2.10 Å
   S: 4 O at 1.46 Å
   O: 1 S at 1.46 Å, 1 In at 2.10 Å

---

## Lowest-energy products of mixtures of solids, 0 K

2 In2S3 + Pb -> 2 InS + PbIn2S4   -11 ± 40 kJ/mol
GeF4 + Pd: no products of lower energy found

---

## Reaction energies between solids at 0 K

5 In2S3 + 3 Bi2S3 -> 2 In5Bi3S12   0.05 ± 0.9 eV
4 TiSe2 + HfSe2 -> HfTi4Se10   0.21 ± 0.5 eV
2 TiO2 + SrO -> SrTi2O5   0.08 ± 0.13 eV
3 GeO2 + 5 PbO -> Pb5Ge3O11   −0.39 ± 0.3 eV
Nd2O3 + 2 As2O3 -> Nd2As4O9   −2.05 ± 0.2 eV
2 CuO + Sm2O3 -> Cu2Sm2O5   0.04 ± 0.15 eV
ReO2 + Eu2O3 -> Eu2ReO5   −0.45 ± 0.13 eV
Ga2Se3 + 3 K2Se -> 2 K3GaSe3   −2.48 ± 0.4 eV